# Relaxed crystal structures (computed, ±0.03 eV/atom)

C13F7
Space group P-1 (No. 2), 240 atoms in the conventional cell
Cell: a = 10.441 Å, b = 12.666 Å, c = 21.045 Å, α = 88.45 °, β = 82.99 °, γ = 77.32 °
C: neighbours 1 to 4 C at 1.36–1.57 Å, 0 to 3 F at 1.32–1.37 Å
F: neighbours 1 C at 1.32–1.37 Å
Volume 224.6 Å³ per formula unit, formation energy -0.598 eV/atom

C37F21
Space group P1 (No. 1), 116 atoms in the conventional cell
Cell: a = 10.996 Å, b = 11.057 Å, c = 12.257 Å, α = 69.79 °, β = 69.64 °, γ = 77.15 °
C: neighbours 1 to 4 C at 1.33–1.56 Å, 0 to 3 F at 1.32 Å
F: neighbours 1 C at 1.32 Å
Volume 651.0 Å³ per formula unit, formation energy -0.665 eV/atom

CF
Space group P6_3/m (No. 176), 48 atoms in the conventional cell
Cell: a = 8.913 Å, c = 8.341 Å
C ×6 at 0.7194 0.2103 0.2500
C ×6 at 0.4793 0.5121 0.2500
C ×6 at 0.5442 0.1577 0.2500
C ×6 at 0.6878 0.0266 0.2500
F ×12 at 0.4759 0.5992 0.3795
F ×12 at 0.2372 0.2589 0.3797
Volume 23.9 Å³ per formula unit, formation energy -0.903 eV/atom